## Crystal structures (calculated, ±0.7 kcal/mol per atom)

Li3Mn4B4O12
Space group Pc (No. 7), 46 atoms in the conventional cell
Cell: a = 5.190 Å, b = 8.961 Å, c = 11.272 Å, β = 116.79 °
Li ×2 at 0.5058 0.7267 0.6537; neighbours 4 O at 1.86–2.29 Å
Li ×2 at 0.0129 0.7640 0.1825; neighbours 4 O at 1.81–2.00 Å
Li ×2 at 0.5638 0.2377 0.9088; neighbours 4 O at 1.91–2.08 Å
Mn ×2 at 0.4537 0.3782 0.6167; neighbours 5 O at 1.99–2.23 Å
Mn ×2 at 0.9816 0.0797 0.1385; neighbours 5 O at 2.11–2.19 Å
Mn ×2 at 0.5681 0.8952 0.8852; neighbours 5 O at 2.05–2.28 Å
Mn ×2 at 0.0206 0.5599 0.3772; neighbours 5 O at 1.89–2.04 Å
B ×2 at 0.4617 0.0696 0.6316; neighbours 3 O at 1.36–1.40 Å
B ×2 at 0.9474 0.4257 0.1214; neighbours 3 O at 1.34–1.41 Å
B ×2 at 0.5378 0.5581 0.8640; neighbours 3 O at 1.33–1.40 Å
B ×2 at 0.0518 0.9112 0.3830; neighbours 3 O at 1.38 Å
O ×2 at 0.3515 0.4408 0.4204; neighbours 1 B at 1.38 Å, 2 Mn at 1.89–2.11 Å
O ×2 at 0.8361 0.0782 0.9232; neighbours 1 B at 1.39 Å, 1 Li at 1.96 Å, 2 Mn at 2.07–2.19 Å
O ×2 at 0.6494 0.6830 0.8421; neighbours 1 B at 1.33 Å, 1 Li at 1.95 Å, 1 Mn at 2.05 Å
O ×2 at 0.1507 0.0350 0.3437; neighbours 1 B at 1.38 Å, 2 Mn at 2.09 Å
O ×2 at 0.6183 0.4191 0.8337; neighbours 1 B at 1.40 Å, 1 Li at 1.91 Å, 2 Mn at 1.93–2.23 Å
O ×2 at 0.1614 0.7724 0.3756; neighbours 1 B at 1.39 Å, 2 Li at 1.95 Å, 1 Mn at 2.04 Å
O ×2 at 0.4153 0.9265 0.6625; neighbours 1 B at 1.38 Å, 1 Li at 1.86 Å, 2 Mn at 2.14–2.28 Å
O ×2 at 0.9022 0.5505 0.1856; neighbours 1 B at 1.41 Å, 2 Mn at 1.96–2.19 Å, 1 Li at 2.00 Å
O ×2 at 0.8065 0.2967 0.1073; neighbours 1 B at 1.34 Å, 2 Li at 1.87–2.08 Å, 1 Mn at 2.11 Å
O ×2 at 0.2922 0.1832 0.6362; neighbours 1 B at 1.36 Å, 1 Li at 1.81 Å, 1 Mn at 1.99 Å
O ×2 at 0.6850 0.8978 0.0986; neighbours 1 B at 1.40 Å, 1 Li at 1.94 Å, 2 Mn at 2.15–2.20 Å
O ×2 at 0.1435 0.5540 0.5689; neighbours 1 B at 1.40 Å, 2 Mn at 1.96–2.14 Å, 1 Li at 2.29 Å
Volume 234.0 Å³ per formula unit, formation energy −1289 kcal/mol

Li3MnB2O6
Space group P2_1/c (No. 14), 48 atoms in the conventional cell
Cell: a = 9.034 Å, b = 5.944 Å, c = 9.177 Å, β = 115.76 °
Li ×4 at 0.3982 0.2412 0.0228; neighbours 4 O at 1.86–2.00 Å
Li ×4 at 0.2525 0.9837 0.7550; neighbours 4 O at 1.96–2.16 Å
Li ×4 at 0.1175 0.7420 0.9079; neighbours 4 O at 1.88–2.03 Å
Mn ×4 at 0.2313 0.4762 0.7200; neighbours 6 O at 1.90–2.22 Å
B ×4 at 0.5669 0.3329 0.3312; neighbours 3 O at 1.33–1.41 Å
B ×4 at 0.9261 0.8121 0.5630; neighbours 3 O at 1.35–1.40 Å
O ×4 at 0.5760 0.7848 0.1665; neighbours 1 B at 1.33 Å, 2 Li at 1.86–1.96 Å, 1 Mn at 2.22 Å
O ×4 at 0.6011 0.2912 0.1999; neighbours 1 B at 1.39 Å, 2 Li at 1.87–2.03 Å, 1 Mn at 1.94 Å
O ×4 at 0.6997 0.4515 0.4500; neighbours 1 B at 1.41 Å, 1 Mn at 1.96 Å, 2 Li at 2.00–2.03 Å
O ×4 at 0.9047 0.7617 0.4057; neighbours 1 B at 1.40 Å, 1 Mn at 1.90 Å, 2 Li at 1.91–2.16 Å
O ×4 at 0.1995 0.4247 0.9192; neighbours 1 B at 1.39 Å, 2 Li at 1.96–2.01 Å, 1 Mn at 1.99 Å
O ×4 at 0.0722 0.7632 0.6877; neighbours 1 B at 1.35 Å, 2 Li at 1.88–1.97 Å, 1 Mn at 2.17 Å
Volume 111.0 Å³ per formula unit, formation energy −683 kcal/mol

Li7Mn8B8O24
Space group P1 (No. 1), 47 atoms in the conventional cell
Cell: a = 5.194 Å, b = 8.953 Å, c = 10.156 Å, α = 89.44 °, β = 88.53 °, γ = 89.42 °
Li ×1 at 0.1667 0.0142 0.3238; neighbours 4 O at 1.86–2.01 Å
Li ×1 at 0.1550 0.9799 0.8432; neighbours 4 O at 1.87–2.14 Å
Li ×1 at 0.3407 0.5002 0.5911; neighbours 4 O at 1.91–2.06 Å
Li ×1 at 0.6594 0.5181 0.3390; neighbours 4 O at 1.87–2.05 Å
Li ×1 at 0.6611 0.4859 0.8303; neighbours 4 O at 1.83–2.01 Å
Li ×1 at 0.8478 0.0053 0.0849; neighbours 4 O at 1.89–2.06 Å
Li ×1 at 0.8423 0.0091 0.5887; neighbours 4 O at 1.90–2.05 Å
Mn ×1 at 0.1667 0.3367 0.3606; neighbours 5 O at 2.08–2.25 Å
Mn ×1 at 0.1641 0.6445 0.8759; neighbours 5 O at 2.00–2.24 Å
Mn ×1 at 0.3493 0.8112 0.1204; neighbours 5 O at 1.87–2.06 Å
Mn ×1 at 0.3325 0.1611 0.6181; neighbours 5 O at 2.05–2.24 Å
Mn ×1 at 0.6580 0.8528 0.3731; neighbours 5 O at 2.05–2.20 Å
Mn ×1 at 0.6537 0.1653 0.8693; neighbours 5 O at 2.08–2.21 Å
Mn ×1 at 0.8207 0.3490 0.1153; neighbours 5 O at 2.05–2.30 Å
Mn ×1 at 0.8419 0.6693 0.6196; neighbours 5 O at 2.04–2.21 Å
B ×1 at 0.1678 0.6696 0.3694; neighbours 3 O at 1.35–1.42 Å
B ×1 at 0.1631 0.3220 0.8690; neighbours 3 O at 1.35–1.39 Å
B ×1 at 0.3308 0.1608 0.1221; neighbours 3 O at 1.37–1.39 Å
B ×1 at 0.3317 0.8288 0.6290; neighbours 3 O at 1.37–1.39 Å
B ×1 at 0.6729 0.1743 0.3758; neighbours 3 O at 1.37–1.39 Å
B ×1 at 0.6722 0.8230 0.8832; neighbours 3 O at 1.36–1.42 Å
B ×1 at 0.8254 0.6870 0.1316; neighbours 3 O at 1.34–1.41 Å
B ×1 at 0.8347 0.3318 0.6215; neighbours 3 O at 1.37–1.40 Å
O ×1 at 0.0739 0.6873 0.0821; neighbours 1 B at 1.37 Å, 2 Mn at 1.87–2.17 Å
O ×1 at 0.0896 0.3368 0.5795; neighbours 1 B at 1.38 Å, 1 Li at 1.98 Å, 2 Mn at 2.05–2.25 Å
O ×1 at 0.2044 0.0256 0.1310; neighbours 1 B at 1.38 Å, 2 Li at 1.93–1.96 Å, 1 Mn at 2.06 Å
O ×1 at 0.2000 0.2888 0.1579; neighbours 1 B at 1.37 Å, 2 Mn at 2.09–2.11 Å
O ×1 at 0.1771 0.9520 0.6452; neighbours 1 B at 1.37 Å, 2 Li at 1.91–2.03 Å, 1 Mn at 2.06 Å
O ×1 at 0.2355 0.6895 0.6612; neighbours 1 B at 1.38 Å, 1 Li at 1.91 Å, 2 Mn at 2.11–2.24 Å
O ×1 at 0.2784 0.7993 0.3116; neighbours 1 B at 1.42 Å, 2 Mn at 1.97–2.14 Å, 1 Li at 2.01 Å
O ×1 at 0.2579 0.1811 0.8359; neighbours 1 B at 1.39 Å, 1 Li at 1.88 Å, 2 Mn at 2.09–2.24 Å
O ×1 at 0.3165 0.5480 0.3934; neighbours 1 B at 1.35 Å, 2 Li at 1.87–2.06 Å, 1 Mn at 2.08 Å
O ×1 at 0.3225 0.4407 0.8645; neighbours 1 B at 1.35 Å, 1 Li at 1.83 Å, 1 Mn at 2.00 Å
O ×1 at 0.4118 0.1522 0.4035; neighbours 1 B at 1.39 Å, 1 Li at 1.98 Å, 2 Mn at 2.12–2.21 Å
O ×1 at 0.4128 0.8219 0.9294; neighbours 1 B at 1.42 Å, 2 Mn at 1.96–2.14 Å, 1 Li at 2.14 Å
O ×1 at 0.5888 0.1646 0.0825; neighbours 1 B at 1.39 Å, 1 Li at 1.95 Å, 2 Mn at 2.09–2.18 Å
O ×1 at 0.5840 0.8446 0.5828; neighbours 1 B at 1.39 Å, 1 Li at 2.00 Å, 2 Mn at 2.09–2.15 Å
O ×1 at 0.6914 0.5618 0.1505; neighbours 1 B at 1.34 Å, 1 Li at 1.95 Å, 1 Mn at 2.05 Å
O ×1 at 0.7093 0.8272 0.1584; neighbours 1 B at 1.41 Å, 1 Li at 1.89 Å, 2 Mn at 1.93–2.20 Å
O ×1 at 0.6921 0.4602 0.6345; neighbours 1 B at 1.37 Å, 2 Li at 1.92–2.01 Å, 1 Mn at 2.04 Å
O ×1 at 0.7224 0.1952 0.6552; neighbours 1 B at 1.40 Å, 1 Li at 1.90 Å, 2 Mn at 2.10–2.21 Å
O ×1 at 0.7631 0.3126 0.3384; neighbours 1 B at 1.37 Å, 1 Li at 1.91 Å, 2 Mn at 2.13–2.30 Å
O ×1 at 0.7750 0.6919 0.8345; neighbours 1 B at 1.37 Å, 1 Li at 1.94 Å, 2 Mn at 2.11–2.21 Å
O ×1 at 0.8378 0.0538 0.3908; neighbours 1 B at 1.38 Å, 2 Li at 1.86–2.05 Å, 1 Mn at 2.05 Å
O ×1 at 0.8085 0.9512 0.8899; neighbours 1 B at 1.36 Å, 2 Li at 1.87–2.06 Å, 1 Mn at 2.08 Å
O ×1 at 0.9100 0.6742 0.4052; neighbours 1 B at 1.38 Å, 1 Li at 2.05 Å, 2 Mn at 2.08–2.20 Å
O ×1 at 0.9032 0.3413 0.9031; neighbours 1 B at 1.39 Å, 1 Li at 1.95 Å, 2 Mn at 2.09–2.19 Å
Volume 472.1 Å³ per formula unit, formation energy −2664 kcal/mol

Li2Mn3B3O9
Space group P-1 (No. 2), 34 atoms in the conventional cell
Cell: a = 5.993 Å, b = 7.691 Å, c = 8.881 Å, α = 110.92 °, β = 107.71 °, γ = 98.63 °
Li ×2 at 0.6185 0.2983 0.2870; neighbours 4 O at 1.86–1.95 Å
Li ×2 at 0.9309 0.6183 0.9365; neighbours 4 O at 1.90–1.99 Å
Mn ×2 at 0.2130 0.9723 0.9224; neighbours 5 O at 2.03–2.31 Å
Mn ×2 at 0.0935 0.3389 0.7104; neighbours 5 O at 2.09–2.24 Å
Mn ×2 at 0.5186 0.2692 0.5946; neighbours 5 O at 1.92–2.09 Å
B ×2 at 0.8671 0.6248 0.6006; neighbours 3 O at 1.35–1.42 Å
B ×2 at 0.4293 0.6881 0.0509; neighbours 3 O at 1.36–1.40 Å
B ×2 at 0.2462 0.9708 0.2654; neighbours 3 O at 1.36–1.39 Å
O ×2 at 0.0757 0.7706 0.6705; neighbours 1 B at 1.35 Å, 1 Li at 1.95 Å, 1 Mn at 2.03 Å
O ×2 at 0.7064 0.5779 0.4278; neighbours 1 B at 1.42 Å, 2 Mn at 1.93–2.14 Å, 1 Li at 1.95 Å
O ×2 at 0.1794 0.4945 0.3214; neighbours 1 B at 1.38 Å, 1 Li at 1.98 Å, 2 Mn at 2.09–2.24 Å
O ×2 at 0.4830 0.7927 0.9622; neighbours 1 B at 1.38 Å, 1 Li at 1.92 Å, 2 Mn at 2.05–2.31 Å
O ×2 at 0.2297 0.5296 0.9751; neighbours 1 B at 1.36 Å, 2 Li at 1.90–1.99 Å, 1 Mn at 2.09 Å
O ×2 at 0.5812 0.7561 0.2268; neighbours 1 B at 1.40 Å, 2 Mn at 1.92–2.17 Å
O ×2 at 0.7619 0.1364 0.6378; neighbours 1 B at 1.39 Å, 2 Mn at 1.92–2.09 Å
O ×2 at 0.0820 0.8947 0.0950; neighbours 1 B at 1.38 Å, 1 Li at 1.96 Å, 2 Mn at 2.14–2.16 Å
O ×2 at 0.4090 0.1513 0.3431; neighbours 1 B at 1.36 Å, 1 Li at 1.86 Å, 1 Mn at 1.93 Å
Volume 174.3 Å³ per formula unit, formation energy −951 kcal/mol